# Crystal structures (computed, ±3 kJ/mol per atom)

### Ba3LaCl9
Space group Pc (No. 7), 52 atoms in the conventional cell
Cell: a = 7.365 Å, b = 7.154 Å, c = 29.076 Å, β = 90.78 °
Ba ×2 at 0.7094 0.4850 0.0638; neighbours 8 Cl at 3.04–3.51 Å
Ba ×2 at 0.7134 0.5079 0.3079; neighbours 8 Cl at 3.02–3.23 Å
Ba ×2 at 0.2918 0.4933 0.4312; neighbours 8 Cl at 2.99–3.80 Å
Ba ×2 at 0.2836 0.4875 0.1913; neighbours 8 Cl at 2.98–3.35 Å
Ba ×2 at 0.2233 0.0186 0.3078; neighbours 8 Cl at 3.03–3.28 Å
Ba ×2 at 0.2107 0.0041 0.0669; neighbours 9 Cl at 2.97–4.03 Å
La ×2 at 0.7975 0.0230 0.1930; neighbours 8 Cl at 2.83–3.01 Å
La ×2 at 0.7977 0.0429 0.4346; neighbours 7 Cl at 2.82–2.94 Å
Cl ×2 at 0.9913 0.2854 0.1310; neighbours 1 La at 2.98 Å, 3 Ba at 3.11–3.20 Å
Cl ×2 at 0.9886 0.3037 0.2480; neighbours 1 La at 2.92 Å, 3 Ba at 3.04–3.18 Å
Cl ×2 at 0.9849 0.2982 0.3732; neighbours 1 La at 2.91 Å, 3 Ba at 3.12–3.28 Å
Cl ×2 at 0.9150 0.1989 0.0056; neighbours 1 La at 2.82 Å, 2 Ba at 3.07–3.12 Å
Cl ×2 at 0.8584 0.8390 0.1079; neighbours 1 La at 2.84 Å, 2 Ba at 3.04–3.10 Å
Cl ×2 at 0.8294 0.9081 0.2924; neighbours 1 La at 3.01 Å, 2 Ba at 3.02 Å
Cl ×2 at 0.6614 0.6554 0.2040; neighbours 1 La at 2.83 Å, 2 Ba at 3.05–3.22 Å
Cl ×2 at 0.6376 0.7128 0.3994; neighbours 1 La at 2.83 Å, 2 Ba at 3.10–3.14 Å
Cl ×2 at 0.5410 0.2228 0.4919; neighbours 1 La at 2.84 Å, 3 Ba at 3.19–3.67 Å
Cl ×2 at 0.5199 0.1846 0.1322; neighbours 1 La at 2.92 Å, 3 Ba at 3.22–3.28 Å
Cl ×2 at 0.5166 0.2023 0.2476; neighbours 1 La at 2.92 Å, 3 Ba at 3.09–3.14 Å
Cl ×2 at 0.5193 0.2056 0.3732; neighbours 1 La at 2.94 Å, 3 Ba at 3.16–3.23 Å
Cl ×2 at 0.4273 0.2651 0.0080; neighbours 3 Ba at 2.99–3.05 Å
Cl ×2 at 0.3454 0.6305 0.0966; neighbours 3 Ba at 2.97–3.04 Å
Cl ×2 at 0.3078 0.5986 0.3032; neighbours 4 Ba at 3.06–3.80 Å
Cl ×2 at 0.1629 0.8977 0.2022; neighbours 1 La at 2.85 Å, 3 Ba at 3.08–4.03 Å
Cl ×2 at 0.1166 0.8631 0.4019; neighbours 1 La at 2.85 Å, 2 Ba at 3.06 Å
Cl ×2 at 0.0183 0.2795 0.4936; neighbours 1 La at 2.89 Å, 3 Ba at 3.13–3.51 Å
Volume 382.9 Å³ per formula unit, formation energy −3641 kJ/mol

### Ba3La2Cl12
Space group Fddd (No. 70), 136 atoms in the conventional cell, origin choice 2
Cell: a = 10.059 Å, b = 14.279 Å, c = 29.885 Å
Ba ×8 at 0.1250 0.1250 0.1250; neighbours 8 Cl at 3.07–3.13 Å
Ba ×16 at 0.3750 0.3750 0.2091; neighbours 8 Cl at 3.10–3.22 Å
La ×16 at 0.3750 0.3750 0.0451; neighbours 8 Cl at 2.84–3.03 Å
Cl ×32 at 0.8602 0.0144 0.4607; neighbours 1 La at 2.85 Å, 2 Ba at 3.10–3.12 Å
Cl ×32 at 0.1132 0.0043 0.0378; neighbours 2 La at 3.02 Å, 2 Ba at 3.13–3.22 Å
Cl ×32 at 0.1148 0.2424 0.3715; neighbours 1 La at 2.84 Å, 2 Ba at 3.07–3.11 Å
Volume 536.6 Å³ per formula unit, formation energy −4629 kJ/mol

### BaLaCl5
Space group P-1 (No. 2), 28 atoms in the conventional cell
Cell: a = 6.970 Å, b = 10.069 Å, c = 11.170 Å, α = 90.17 °, β = 90.09 °, γ = 90.99 °
Ba ×2 at 0.7612 0.3918 0.1343; neighbours 8 Cl at 3.03–3.95 Å
Ba ×2 at 0.2602 0.8908 0.3657; neighbours 8 Cl at 3.03–3.93 Å
La ×2 at 0.7426 0.8467 0.0433; neighbours 8 Cl at 2.77–3.12 Å
La ×2 at 0.2425 0.3463 0.4567; neighbours 8 Cl at 2.77–3.13 Å
Cl ×2 at 0.0021 0.6492 0.0939; neighbours 1 La at 2.77 Å, 2 Ba at 3.07–3.10 Å
Cl ×2 at 0.4880 0.6395 0.0912; neighbours 1 La at 2.77 Å, 2 Ba at 3.07–3.20 Å
Cl ×2 at 0.0823 0.9868 0.1345; neighbours 2 La at 2.86–2.92 Å, 1 Ba at 3.03 Å
Cl ×2 at 0.5854 0.0985 0.1106; neighbours 2 La at 2.88–2.92 Å, 1 Ba at 3.19 Å
Cl ×2 at 0.7086 0.8252 0.3129; neighbours 2 La at 3.03–3.13 Å, 2 Ba at 3.26–3.93 Å
Cl ×2 at 0.2078 0.3247 0.1871; neighbours 2 La at 3.03–3.12 Å, 2 Ba at 3.25–3.95 Å
Cl ×2 at 0.0844 0.5976 0.3894; neighbours 2 La at 2.88–2.92 Å, 1 Ba at 3.19 Å
Cl ×2 at 0.5807 0.4870 0.3652; neighbours 2 La at 2.86–2.92 Å, 1 Ba at 3.03 Å
Cl ×2 at 0.9875 0.1392 0.4086; neighbours 1 La at 2.77 Å, 2 Ba at 3.07–3.20 Å
Cl ×2 at 0.5016 0.1487 0.4064; neighbours 1 La at 2.77 Å, 2 Ba at 3.07–3.10 Å
Volume 196.0 Å³ per formula unit, formation energy −1900 kJ/mol

### Li2Ba3V2Cl4O7
Space group C2/m (No. 12), 72 atoms in the conventional cell
Cell: a = 16.030 Å, b = 5.720 Å, c = 14.296 Å, β = 90.59 °
Ba ×4 at 0.3635 0.5000 0.7745; neighbours 6 O at 2.72–3.24 Å, 5 Cl at 3.18–3.33 Å
Ba ×4 at 0.1346 0.0000 0.7797; neighbours 6 O at 2.75–3.29 Å, 5 Cl at 3.15–3.29 Å
Ba ×2 at 0.0000 0.5000 0.0000; neighbours 4 O at 2.85 Å, 8 Cl at 3.41–3.46 Å
Ba ×2 at 0.5000 0.0000 0.5000; neighbours 6 O at 2.74–2.99 Å, 4 Cl at 3.31 Å
Li ×4 at 0.2500 0.2500 0.0000; neighbours 6 Cl at 2.46–2.57 Å
Li ×4 at 0.1978 0.5000 0.3829; neighbours 4 O at 1.90–1.97 Å
V ×4 at 0.4961 0.0000 0.7526; neighbours 4 O at 1.68–1.81 Å
V ×4 at 0.3107 0.0000 0.3729; neighbours 4 O at 1.67–1.80 Å
Cl ×4 at 0.0014 0.0000 0.6159; neighbours 4 Ba at 3.15–3.31 Å
Cl ×4 at 0.1844 0.5000 0.8789; neighbours 2 Li at 2.47 Å, 4 Ba at 3.25–3.44 Å
Cl ×4 at 0.3836 0.5000 0.9989; neighbours 2 Li at 2.57 Å, 4 Ba at 3.18–3.41 Å
Cl ×4 at 0.1881 0.5000 0.1209; neighbours 2 Li at 2.46 Å, 4 Ba at 3.16–3.46 Å
O ×8 at 0.4974 0.2347 0.8240; neighbours 1 V at 1.69 Å, 3 Ba at 2.72–2.85 Å
O ×4 at 0.0873 0.5000 0.6787; neighbours 2 V at 1.80 Å, 3 Ba at 2.90–3.29 Å
O ×4 at 0.4110 0.0000 0.6831; neighbours 1 V at 1.68 Å, 1 Li at 1.97 Å, 3 Ba at 2.99–3.24 Å
O ×8 at 0.2579 0.7628 0.3336; neighbours 1 V at 1.69 Å, 1 Li at 1.92 Å, 2 Ba at 2.81 Å
O ×4 at 0.3294 0.0000 0.4880; neighbours 1 V at 1.67 Å, 1 Li at 1.90 Å, 1 Ba at 2.74 Å
Volume 327.7 Å³ per formula unit, formation energy −4883 kJ/mol

### Ba5MgMnV4Cl6O14
Space group P2/c (No. 13), 62 atoms in the conventional cell
Cell: a = 13.256 Å, b = 5.646 Å, c = 15.754 Å, β = 113.65 °
Ba ×4 at 0.2725 0.7487 0.9795; neighbours 7 O at 2.72–3.17 Å, 4 Cl at 3.17–3.30 Å
Ba ×2 at 0.0000 0.7442 0.2500; neighbours 4 O at 2.84–2.89 Å, 8 Cl at 3.28–3.44 Å
Ba ×4 at 0.2639 0.2521 0.2047; neighbours 7 O at 2.69–3.19 Å, 4 Cl at 3.15–3.27 Å
Mg ×2 at 0.5000 0.7499 0.2500; neighbours 6 O at 2.03–2.17 Å
Mn ×2 at 0.0000 0.0000 0.5000; neighbours 6 Cl at 2.47–2.54 Å
V ×4 at 0.2938 0.7497 0.3490; neighbours 4 O at 1.68–1.82 Å
V ×4 at 0.4526 0.2500 0.0961; neighbours 4 O at 1.66–1.79 Å
Cl ×4 at 0.1493 0.7531 0.4863; neighbours 1 Mn at 2.50 Å, 4 Ba at 3.15–3.44 Å
Cl ×4 at 0.0024 0.7661 0.8630; neighbours 1 Mn at 2.54 Å, 4 Ba at 3.25–3.38 Å
Cl ×4 at 0.1462 0.7524 0.1133; neighbours 1 Mn at 2.47 Å, 4 Ba at 3.17–3.43 Å
O ×4 at 0.3754 0.7481 0.4732; neighbours 2 V at 1.79–1.82 Å, 2 Ba at 3.14–3.17 Å
O ×4 at 0.2080 0.5147 0.3216; neighbours 1 V at 1.69 Å, 3 Ba at 2.69–2.84 Å
O ×4 at 0.4171 0.9924 0.6428; neighbours 1 V at 1.71 Å, 1 Mg at 2.16 Å, 2 Ba at 2.91–2.93 Å
O ×4 at 0.3680 0.7474 0.2842; neighbours 1 V at 1.68 Å, 1 Mg at 2.03 Å, 2 Ba at 3.15–3.19 Å
O ×4 at 0.2100 0.9865 0.3220; neighbours 1 V at 1.68 Å, 3 Ba at 2.69–2.89 Å
O ×4 at 0.4167 0.4919 0.1429; neighbours 1 V at 1.71 Å, 1 Mg at 2.17 Å, 2 Ba at 2.90 Å
O ×4 at 0.4141 0.7498 0.8820; neighbours 1 V at 1.66 Å, 2 Ba at 2.70–2.86 Å
Volume 540.1 Å³ per formula unit, formation energy −8474 kJ/mol

### Ba5Mn3ClO12
Space group P6_3/m (No. 176), 42 atoms in the conventional cell
Cell: a = 10.439 Å, c = 7.715 Å
Ba ×6 at 0.2567 0.0117 0.2500; neighbours 6 O at 2.58–2.90 Å, 2 Cl at 3.25 Å
Ba ×4 at 0.6667 0.3333 0.9984; neighbours 9 O at 2.72–2.98 Å
Mn ×6 at 0.0336 0.6296 0.2500; neighbours 4 O at 1.69 Å
Cl ×2 at 0.0000 0.0000 0.0000; neighbours 6 Ba at 3.25 Å
O ×6 at 0.4698 0.5923 0.2500; neighbours 1 Mn at 1.70 Å, 3 Ba at 2.58–2.72 Å
O ×12 at 0.3565 0.0984 0.9251; neighbours 1 Mn at 1.69 Å, 3 Ba at 2.69–2.98 Å
O ×6 at 0.1535 0.4777 0.7500; neighbours 1 Mn at 1.70 Å, 3 Ba at 2.73–2.90 Å
Volume 364.0 Å³ per formula unit, formation energy −5147 kJ/mol
Same arrangement of atoms: Sr5V3BrO12, Sr5Cr3O12F, Eu5P3ClO12, Pb5Cr3ClO12


# Crystal structure

### BaCl2O8
Space group Fddd (No. 70), 88 atoms in the conventional cell
Cell: a = 7.214 Å, b = 11.591 Å, c = 14.238 Å
Ba ×8; neighbours 12 O at 2.88 Å, 6 Cl at 3.52–4.04 Å
Cl ×16; neighbours 4 O at 1.42–1.45 Å, 3 Ba at 3.52–4.04 Å
O ×32; neighbours 1 Cl at 1.45 Å, 2 Ba at 2.88 Å
O ×32; neighbours 1 Cl at 1.42 Å, 1 Ba at 2.89 Å
Volume 148.8 Å³ per formula unit, formation energy -834 kJ/mol